Relaxed crystal structures (computed, from a machine-learned potential, ±0.04 eV/atom)

LiTi3VP6O24
Space group R3 (No. 146), 105 atoms in the conventional cell
Cell: a = 8.472 Å, c = 20.769 Å
Li ×3 at 0.0000 0.0000 0.0040; neighbours 6 O at 2.19–2.35 Å
Ti ×3 at 0.6667 0.3333 0.1902; neighbours 6 O at 1.87–1.97 Å
Ti ×3 at 0.3333 0.6667 0.3025; neighbours 6 O at 1.92–1.94 Å
Ti ×3 at 0.3333 0.6667 0.0333; neighbours 6 O at 1.88–1.95 Å
V ×3 at 0.0000 0.0000 0.1454; neighbours 6 O at 1.78–1.94 Å
P ×9 at 0.7147 0.7112 0.2527; neighbours 4 O at 1.50–1.59 Å
P ×9 at 0.6780 0.0518 0.0815; neighbours 4 O at 1.52–1.54 Å
O ×9 at 0.8320 0.5376 0.0225; neighbours 1 P at 1.52 Å, 1 Ti at 1.94 Å
O ×9 at 0.6741 0.5155 0.2507; neighbours 1 P at 1.52 Å, 1 Ti at 1.97 Å, 1 Li at 2.35 Å
O ×9 at 0.5408 0.7200 0.2500; neighbours 1 P at 1.51 Å, 1 Ti at 1.92 Å
O ×9 at 0.8241 0.8175 0.1904; neighbours 1 P at 1.59 Å, 1 V at 1.78 Å
O ×9 at 0.6809 0.1538 0.1424; neighbours 1 P at 1.52 Å, 1 Ti at 1.87 Å
O ×9 at 0.8341 0.0088 0.0830; neighbours 1 P at 1.54 Å, 1 V at 1.94 Å, 1 Li at 2.19 Å
O ×9 at 0.4973 0.8730 0.0812; neighbours 1 P at 1.52 Å, 1 Ti at 1.88 Å
O ×9 at 0.1973 0.0308 0.3100; neighbours 1 P at 1.50 Å, 1 Ti at 1.95 Å
Volume 430.3 Å³ per formula unit, formation energy -2.686 eV/atom

Li6Ti3VP6O24
Space group P1 (No. 1), 40 atoms in the conventional cell
Cell: a = 8.298 Å, b = 8.347 Å, c = 8.897 Å, α = 90.04 °, β = 117.00 °, γ = 119.70 °
Li ×1 at 0.1237 0.7545 0.1640; neighbours 5 O at 2.00–2.44 Å
Li ×1 at 0.8346 0.0826 0.1726; neighbours 3 O at 1.93–2.06 Å
Li ×1 at 0.6015 0.4372 0.3688; neighbours 4 O at 1.94–2.06 Å
Li ×1 at 0.0772 0.8443 0.6491; neighbours 4 O at 1.92–2.05 Å
Li ×1 at 0.8310 0.2423 0.6433; neighbours 4 O at 1.94–2.04 Å
Li ×1 at 0.4154 0.5938 0.6446; neighbours 4 O at 1.95–1.99 Å
Ti ×1 at 0.3135 0.1624 0.4639; neighbours 6 O at 1.98–2.11 Å
Ti ×1 at 0.7152 0.3628 0.0670; neighbours 6 O at 1.85–2.04 Å
Ti ×1 at 0.3037 0.6584 0.9460; neighbours 6 O at 1.93–2.08 Å
V ×1 at 0.7101 0.8603 0.5536; neighbours 6 O at 2.11–2.18 Å
P ×1 at 0.8111 0.7579 0.2589; neighbours 4 O at 1.50–1.55 Å
P ×1 at 0.5219 0.0627 0.2636; neighbours 4 O at 1.51–1.55 Å
P ×1 at 0.2223 0.4764 0.2669; neighbours 4 O at 1.52–1.55 Å
P ×1 at 0.8002 0.5487 0.7517; neighbours 4 O at 1.51–1.55 Å
P ×1 at 0.5167 0.9778 0.7641; neighbours 4 O at 1.51–1.56 Å
P ×1 at 0.2275 0.2615 0.7562; neighbours 4 O at 1.51–1.55 Å
O ×1 at 0.4423 0.3189 0.9272; neighbours 1 P at 1.55 Å, 1 Ti at 1.85 Å
O ×1 at 0.8207 0.4962 0.9230; neighbours 1 P at 1.54 Å, 1 Ti at 1.92 Å, 1 Li at 2.30 Å
O ×1 at 0.9901 0.9704 0.3038; neighbours 1 P at 1.54 Å, 1 Li at 1.93 Å, 1 Ti at 2.02 Å
O ×1 at 0.6380 0.1181 0.9493; neighbours 1 P at 1.56 Å, 1 Ti at 1.94 Å, 1 Li at 2.06 Å
O ×1 at 0.8808 0.6311 0.2159; neighbours 1 P at 1.55 Å, 1 Ti at 1.99 Å, 1 Li at 2.03 Å
O ×1 at 0.7839 0.7139 0.4169; neighbours 1 P at 1.54 Å, 2 Li at 1.94–2.05 Å, 1 V at 2.18 Å
O ×1 at 0.3551 0.0278 0.3148; neighbours 1 P at 1.54 Å, 1 Ti at 1.99 Å, 1 Li at 2.00 Å
O ×1 at 0.6192 0.2654 0.2350; neighbours 1 P at 1.55 Å, 1 Li at 1.96 Å, 1 Ti at 1.99 Å
O ×1 at 0.9865 0.3644 0.2276; neighbours 1 P at 1.55 Å, 1 Li at 1.96 Å, 1 Ti at 2.04 Å
O ×1 at 0.6548 0.3606 0.5985; neighbours 1 P at 1.55 Å, 2 Li at 2.04–2.06 Å, 1 Ti at 2.11 Å
O ×1 at 0.7092 0.6718 0.7125; neighbours 1 P at 1.51 Å, 1 Li at 1.95 Å, 1 V at 2.12 Å
O ×1 at 0.3334 0.9991 0.6340; neighbours 1 P at 1.53 Å, 1 Li at 1.94 Å, 1 Ti at 2.04 Å
O ×1 at 0.7117 0.0630 0.4103; neighbours 1 P at 1.52 Å, 1 Li at 2.04 Å, 1 V at 2.12 Å
O ×1 at 0.3075 0.3461 0.3064; neighbours 1 P at 1.53 Å, 1 Li at 1.94 Å, 1 Ti at 2.08 Å
O ×1 at 0.3650 0.6572 0.4217; neighbours 1 P at 1.52 Å, 1 Li at 1.96 Å, 1 V at 2.14 Å
O ×1 at 0.0264 0.6540 0.7765; neighbours 1 P at 1.53 Å, 1 Li at 1.94 Å, 1 Ti at 2.08 Å
O ×1 at 0.4089 0.7725 0.7812; neighbours 1 P at 1.54 Å, 1 Li at 1.96 Å, 1 Ti at 2.04 Å
O ×1 at 0.6784 0.0199 0.7101; neighbours 1 P at 1.51 Å, 1 Li at 1.94 Å, 1 V at 2.11 Å
O ×1 at 0.2884 0.3138 0.6142; neighbours 1 P at 1.55 Å, 1 Ti at 1.98 Å, 1 Li at 1.99 Å
O ×1 at 0.1528 0.3880 0.7825; neighbours 1 P at 1.53 Å, 1 Li at 1.98 Å, 1 Ti at 2.08 Å
O ×1 at 0.3930 0.9062 0.0935; neighbours 1 P at 1.51 Å, 1 Ti at 2.04 Å, 1 Li at 2.34 Å
O ×1 at 0.0551 0.0509 0.7068; neighbours 1 P at 1.51 Å, 1 Li at 1.92 Å, 1 V at 2.13 Å
O ×1 at 0.2152 0.5361 0.1029; neighbours 1 P at 1.53 Å, 1 Ti at 1.93 Å, 1 Li at 2.44 Å
O ×1 at 0.6069 0.7201 0.1011; neighbours 1 P at 1.50 Å, 1 Ti at 2.01 Å
Volume 456.2 Å³ per formula unit, formation energy -2.742 eV/atom

Li5Ti3V2P6O24
Space group P1 (No. 1), 40 atoms in the conventional cell
Cell: a = 8.379 Å, b = 8.444 Å, c = 8.450 Å, α = 62.36 °, β = 63.23 °, γ = 62.86 °
Li ×1 at 0.8416 0.8244 0.8309; neighbours 3 O at 1.86–1.88 Å
Li ×1 at 0.7610 0.1369 0.3533; neighbours 5 O at 2.08–2.29 Å
Li ×1 at 0.1806 0.8595 0.6814; neighbours 4 O at 1.87–2.19 Å
Li ×1 at 0.6815 0.1618 0.8573; neighbours 4 O at 1.86–2.23 Å
Li ×1 at 0.8633 0.6801 0.1718; neighbours 4 O at 1.83–2.27 Å
Ti ×1 at 0.3586 0.3555 0.3565; neighbours 6 O at 1.94–2.06 Å, 1 V at 2.88 Å
Ti ×1 at 0.1412 0.1507 0.1437; neighbours 6 O at 1.94–2.09 Å, 1 V at 2.89 Å
Ti ×1 at 0.6419 0.6502 0.6499; neighbours 6 O at 1.96–2.14 Å
V ×1 at 0.0061 0.0022 0.9984; neighbours 6 O at 2.13–2.19 Å, 1 Ti at 2.89 Å
V ×1 at 0.4929 0.5043 0.5005; neighbours 6 O at 2.17–2.24 Å, 1 Ti at 2.88 Å
P ×1 at 0.0535 0.7511 0.4537; neighbours 4 O at 1.50–1.56 Å
P ×1 at 0.4462 0.0492 0.7571; neighbours 4 O at 1.50–1.56 Å
P ×1 at 0.7506 0.4551 0.0548; neighbours 4 O at 1.49–1.57 Å
P ×1 at 0.2543 0.5436 0.9556; neighbours 4 O at 1.51–1.57 Å
P ×1 at 0.5576 0.9616 0.2541; neighbours 4 O at 1.51–1.56 Å
P ×1 at 0.9470 0.2525 0.5433; neighbours 4 O at 1.50–1.57 Å
O ×1 at 0.4724 0.8950 0.6916; neighbours 1 P at 1.53 Å, 1 Ti at 1.99 Å
O ×1 at 0.6821 0.5007 0.8961; neighbours 1 P at 1.51 Å, 1 Ti at 1.96 Å
O ×1 at 0.8891 0.6866 0.5012; neighbours 1 P at 1.53 Å, 1 Ti at 1.96 Å
O ×1 at 0.0446 0.9194 0.2669; neighbours 1 P at 1.56 Å, 1 Ti at 2.09 Å, 1 V at 2.17 Å, 1 Li at 2.29 Å
O ×1 at 0.0360 0.8092 0.6050; neighbours 1 P at 1.50 Å, 2 Li at 1.87–1.88 Å
O ×1 at 0.2467 0.6002 0.4157; neighbours 1 P at 1.54 Å, 1 Ti at 2.04 Å, 1 V at 2.17 Å
O ×1 at 0.2588 0.0611 0.9176; neighbours 1 P at 1.54 Å, 1 Ti at 2.04 Å, 1 V at 2.13 Å
O ×1 at 0.4243 0.2448 0.5995; neighbours 1 P at 1.56 Å, 1 Ti at 2.04 Å, 1 V at 2.20 Å
O ×1 at 0.1826 0.3928 0.9866; neighbours 1 P at 1.52 Å, 1 Ti at 1.94 Å
O ×1 at 0.6026 0.4211 0.2541; neighbours 1 P at 1.57 Å, 1 Ti at 2.06 Å, 1 Li at 2.11 Å, 1 V at 2.17 Å
O ×1 at 0.0977 0.7320 0.9635; neighbours 1 P at 1.54 Å, 2 Li at 2.03 Å, 1 V at 2.17 Å
O ×1 at 0.3830 0.0196 0.2040; neighbours 1 P at 1.51 Å, 1 Ti at 1.99 Å
O ×1 at 0.6111 0.0123 0.8107; neighbours 1 P at 1.50 Å, 2 Li at 1.86–1.88 Å
O ×1 at 0.8998 0.2553 0.0702; neighbours 1 P at 1.56 Å, 1 Ti at 2.06 Å, 1 Li at 2.10 Å, 1 V at 2.17 Å
O ×1 at 0.3918 0.5844 0.7508; neighbours 1 P at 1.57 Å, 1 Ti at 2.11 Å, 1 Li at 2.19 Å, 1 V at 2.20 Å
O ×1 at 0.8181 0.6033 0.0297; neighbours 1 P at 1.49 Å, 2 Li at 1.83–1.86 Å
O ×1 at 0.5857 0.7558 0.3941; neighbours 1 P at 1.56 Å, 1 Ti at 2.11 Å, 1 V at 2.24 Å, 1 Li at 2.27 Å
O ×1 at 0.7395 0.9565 0.0870; neighbours 1 P at 1.54 Å, 2 Li at 1.99 Å, 1 V at 2.17 Å
O ×1 at 0.7447 0.3940 0.5919; neighbours 1 P at 1.57 Å, 1 Ti at 2.14 Å, 1 V at 2.22 Å, 1 Li at 2.23 Å
O ×1 at 0.9545 0.1929 0.3938; neighbours 1 P at 1.53 Å, 1 Ti at 2.06 Å, 1 Li at 2.08 Å
O ×1 at 0.9632 0.0910 0.7288; neighbours 1 P at 1.54 Å, 2 Li at 2.03 Å, 1 V at 2.19 Å
O ×1 at 0.1025 0.3355 0.4677; neighbours 1 P at 1.50 Å, 1 Ti at 1.97 Å
O ×1 at 0.3501 0.4762 0.0994; neighbours 1 P at 1.51 Å, 1 Ti at 1.94 Å
O ×1 at 0.5414 0.0985 0.3349; neighbours 1 P at 1.52 Å, 1 Ti at 2.04 Å, 1 Li at 2.09 Å
Volume 449.2 Å³ per formula unit, formation energy -2.674 eV/atom

LiZn2Ti2P2O10
Space group P1 (No. 1), 17 atoms in the conventional cell
Cell: a = 5.383 Å, b = 5.598 Å, c = 7.550 Å, α = 108.70 °, β = 108.73 °, γ = 93.63 °
Li ×1 at 0.2335 0.6673 0.1062; neighbours 4 O at 1.82–2.10 Å
Ti ×1 at 0.5118 0.0044 0.5091; neighbours 6 O at 2.11–2.23 Å
Ti ×1 at 0.4996 0.0062 0.9937; neighbours 6 O at 1.86–2.20 Å
Zn ×1 at 0.2507 0.3727 0.7229; neighbours 4 O at 1.87–2.10 Å
Zn ×1 at 0.7675 0.6425 0.2837; neighbours 4 O at 1.87–2.06 Å
P ×1 at 0.8324 0.6119 0.7260; neighbours 4 O at 1.52–1.57 Å
P ×1 at 0.1545 0.3748 0.2722; neighbours 4 O at 1.51–1.57 Å
O ×1 at 0.6524 0.6751 0.8488; neighbours 1 P at 1.53 Å, 1 Ti at 2.19 Å
O ×1 at 0.7604 0.7221 0.5599; neighbours 1 P at 1.52 Å, 1 Zn at 2.00 Å, 1 Ti at 2.18 Å
O ×1 at 0.3120 0.3140 0.1322; neighbours 1 P at 1.53 Å, 1 Li at 2.10 Å, 1 Ti at 2.20 Å
O ×1 at 0.2573 0.2818 0.4450; neighbours 1 P at 1.51 Å, 1 Zn at 2.01 Å, 1 Ti at 2.20 Å
O ×1 at 0.1709 0.6729 0.3452; neighbours 1 P at 1.57 Å, 1 Li at 1.93 Å, 1 Zn at 2.05 Å, 1 Ti at 2.23 Å
O ×1 at 0.8497 0.2854 0.1619; neighbours 1 P at 1.55 Å, 1 Zn at 2.06 Å, 1 Ti at 2.10 Å
O ×1 at 0.8335 0.3229 0.6419; neighbours 1 P at 1.54 Å, 1 Zn at 2.10 Å, 1 Ti at 2.13 Å
O ×1 at 0.1355 0.7123 0.8624; neighbours 1 P at 1.57 Å, 1 Li at 1.85 Å, 1 Zn at 2.10 Å, 1 Ti at 2.20 Å
O ×1 at 0.5577 0.8784 0.2195; neighbours 1 Li at 1.82 Å, 1 Zn at 1.87 Å, 2 Ti at 2.00–2.17 Å
O ×1 at 0.4163 0.1034 0.7706; neighbours 2 Ti at 1.86–2.11 Å, 1 Zn at 1.87 Å
Volume 200.6 Å³ per formula unit, formation energy -2.439 eV/atom

LiZn2Ti2P2O10
Space group P1 (No. 1), 17 atoms in the conventional cell
Cell: a = 5.443 Å, b = 5.626 Å, c = 7.452 Å, α = 108.52 °, β = 109.39 °, γ = 93.39 °
Li ×1 at 0.1431 0.7711 0.1096; neighbours 4 O at 1.93–2.16 Å
Ti ×1 at 0.4991 0.0010 0.5062; neighbours 6 O at 2.08–2.23 Å
Ti ×1 at 0.5125 0.9862 0.9928; neighbours 6 O at 1.87–2.31 Å
Zn ×1 at 0.1916 0.3121 0.7070; neighbours 4 O at 1.83–2.05 Å
Zn ×1 at 0.6773 0.5809 0.2501; neighbours 4 O at 1.90–2.21 Å
P ×1 at 0.8507 0.6180 0.7271; neighbours 4 O at 1.52–1.57 Å
P ×1 at 0.1470 0.3840 0.2720; neighbours 4 O at 1.52–1.56 Å
O ×1 at 0.7455 0.7239 0.8966; neighbours 1 P at 1.52 Å, 1 Ti at 2.11 Å, 1 Li at 2.16 Å
O ×1 at 0.7467 0.7165 0.5538; neighbours 1 P at 1.52 Å, 1 Zn at 2.04 Å, 1 Ti at 2.19 Å
O ×1 at 0.3081 0.3011 0.1344; neighbours 1 P at 1.54 Å, 1 Zn at 2.21 Å, 1 Ti at 2.31 Å
O ×1 at 0.2432 0.2850 0.4468; neighbours 1 P at 1.52 Å, 1 Zn at 2.01 Å, 1 Ti at 2.23 Å
O ×1 at 0.1616 0.6743 0.3399; neighbours 1 P at 1.54 Å, 1 Li at 1.93 Å, 1 Ti at 2.22 Å
O ×1 at 0.8431 0.2844 0.1562; neighbours 1 P at 1.56 Å, 1 Zn at 1.99 Å, 1 Ti at 2.10 Å
O ×1 at 0.8089 0.3236 0.6438; neighbours 1 P at 1.55 Å, 1 Zn at 1.99 Å, 1 Ti at 2.12 Å
O ×1 at 0.1599 0.6842 0.8329; neighbours 1 P at 1.57 Å, 1 Li at 2.00 Å, 1 Zn at 2.05 Å, 1 Ti at 2.19 Å
O ×1 at 0.5325 0.8691 0.2156; neighbours 1 Zn at 1.90 Å, 2 Ti at 1.95–2.13 Å, 1 Li at 1.97 Å
O ×1 at 0.4135 0.0938 0.7699; neighbours 1 Zn at 1.83 Å, 2 Ti at 1.87–2.08 Å
Volume 200.6 Å³ per formula unit, formation energy -2.440 eV/atom

Li2U3P4O20
Space group P-1 (No. 2), 29 atoms in the conventional cell
Cell: a = 5.298 Å, b = 6.686 Å, c = 12.512 Å, α = 94.94 °, β = 99.18 °, γ = 110.57 °
Li ×2 at 0.3858 0.9293 0.1888; neighbours 5 O at 1.87–2.47 Å
U ×2 at 0.8822 0.8462 0.6305; neighbours 7 O at 1.76–2.55 Å
U ×1 at 0.0000 0.5000 0.0000; neighbours 6 O at 1.79–2.29 Å
P ×2 at 0.9914 0.3318 0.6435; neighbours 4 O at 1.49–1.59 Å
P ×2 at 0.4793 0.5765 0.8139; neighbours 4 O at 1.51–1.59 Å
O ×2 at 0.3176 0.2177 0.2116; neighbours 1 P at 1.52 Å, 1 Li at 2.09 Å, 1 U at 2.39 Å
O ×2 at 0.9865 0.1875 0.5409; neighbours 1 P at 1.53 Å, 2 U at 2.38–2.55 Å
O ×2 at 0.9451 0.2240 0.9558; neighbours 1 U at 1.79 Å, 1 Li at 2.19 Å
O ×2 at 0.7725 0.0511 0.2904; neighbours 1 U at 1.79 Å, 1 Li at 2.07 Å
O ×2 at 0.7176 0.3803 0.1207; neighbours 1 P at 1.51 Å, 1 U at 2.29 Å
O ×2 at 0.4574 0.2435 0.4453; neighbours 1 U at 1.76 Å
O ×2 at 0.3789 0.5636 0.1333; neighbours 1 P at 1.52 Å, 1 U at 2.28 Å, 1 Li at 2.47 Å
O ×2 at 0.1174 0.4931 0.3743; neighbours 1 P at 1.49 Å, 1 U at 2.26 Å
O ×2 at 0.8493 0.1740 0.7145; neighbours 1 P at 1.51 Å, 1 Li at 1.87 Å, 1 U at 2.42 Å
O ×2 at 0.3098 0.4394 0.6982; neighbours 2 P at 1.59 Å
Volume 404.8 Å³ per formula unit, formation energy -2.873 eV/atom

Li3U7P5O35
Space group P-42_1m (No. 113), 100 atoms in the conventional cell
Cell: a = 9.922 Å, c = 14.516 Å
Li ×2 at 0.5000 0.0000 0.6976; neighbours 5 O at 1.93–2.42 Å
Li ×4 at 0.7987 0.2987 0.8657; neighbours 3 O at 1.87–2.04 Å
U ×4 at 0.7371 0.2371 0.2797; neighbours 7 O at 1.76–2.48 Å
U ×4 at 0.7518 0.2518 0.5700; neighbours 6 O at 1.78–2.31 Å
U ×4 at 0.0000 0.0000 0.1442; neighbours 7 O at 1.80–2.52 Å
U ×2 at 0.5000 0.0000 0.9871; neighbours 6 O at 1.78–2.31 Å
P ×4 at 0.5000 0.5000 0.3646; neighbours 4 O at 1.52–1.55 Å
P ×4 at 0.2454 0.2546 0.9395; neighbours 4 O at 1.51–1.54 Å
P ×2 at 0.0000 0.5000 0.4851; neighbours 4 O at 1.53–1.55 Å
O ×4 at 0.7355 0.2355 0.4429; neighbours 2 U at 1.86–2.37 Å
O ×4 at 0.6119 0.1119 0.2772; neighbours 1 U at 1.76 Å
O ×4 at 0.8357 0.3357 0.0018; neighbours 1 P at 1.53 Å, 1 Li at 2.04 Å, 1 U at 2.31 Å
O ×8 at 0.4167 0.5964 0.5779; neighbours 1 P at 1.52 Å, 1 U at 2.25 Å
O ×4 at 0.1610 0.3390 0.0041; neighbours 1 P at 1.51 Å, 1 U at 2.26 Å
O ×4 at 0.8642 0.3642 0.2820; neighbours 1 U at 1.78 Å, 1 Li at 1.93 Å
O ×4 at 0.9124 0.5876 0.4198; neighbours 1 P at 1.55 Å, 1 Li at 2.10 Å, 1 U at 2.31 Å
O ×8 at 0.3757 0.6323 0.8504; neighbours 1 U at 1.80 Å, 1 Li at 1.87 Å
O ×8 at 0.9081 0.0783 0.2966; neighbours 1 P at 1.55 Å, 2 U at 2.33–2.52 Å
O ×4 at 0.7334 0.7666 0.3082; neighbours 1 U at 1.78 Å
O ×2 at 0.0000 0.5000 0.1359; neighbours 1 U at 1.79 Å, 1 Li at 2.42 Å
O ×8 at 0.8406 0.8273 0.8707; neighbours 1 P at 1.54 Å, 2 U at 2.34–2.48 Å
O ×2 at 0.5000 0.5000 0.0000; neighbours 2 U at 2.09 Å
O ×4 at 0.0900 0.5900 0.5447; neighbours 1 P at 1.53 Å, 1 U at 2.25 Å
O ×2 at 0.0000 0.5000 0.8901; neighbours 1 U at 1.78 Å
Volume 714.6 Å³ per formula unit, formation energy -2.989 eV/atom

LiU4P3O20
Space group P2_1/c (No. 14), 112 atoms in the conventional cell
Cell: a = 9.867 Å, b = 9.873 Å, c = 17.457 Å, β = 106.20 °
Li ×4 at 0.3284 0.6281 0.9129; neighbours 4 O at 1.92–2.07 Å
U ×4 at 0.9717 0.3766 0.6915; neighbours 6 O at 1.77–2.29 Å
U ×4 at 0.3937 0.1143 0.0584; neighbours 7 O at 1.75–2.49 Å
U ×4 at 0.0859 0.3645 0.9429; neighbours 7 O at 1.75–2.48 Å
U ×4 at 0.5315 0.1252 0.3118; neighbours 6 O at 1.78–2.28 Å
P ×4 at 0.2545 0.8745 0.2569; neighbours 4 O at 1.52–1.55 Å
P ×4 at 0.1883 0.3723 0.1324; neighbours 4 O at 1.51–1.55 Å
P ×4 at 0.6930 0.6222 0.6316; neighbours 4 O at 1.51–1.55 Å
O ×4 at 0.8780 0.7094 0.8144; neighbours 1 P at 1.51 Å, 1 U at 2.24 Å
O ×4 at 0.8041 0.2871 0.1859; neighbours 1 P at 1.55 Å, 1 Li at 2.03 Å, 1 U at 2.29 Å
O ×4 at 0.0162 0.1336 0.3025; neighbours 2 U at 1.87–2.35 Å
O ×4 at 0.5159 0.2521 0.5581; neighbours 1 U at 1.79 Å, 1 Li at 1.92 Å
O ×4 at 0.6305 0.7196 0.6792; neighbours 1 P at 1.51 Å, 1 U at 2.25 Å
O ×4 at 0.6298 0.4612 0.1856; neighbours 1 P at 1.55 Å, 1 Li at 2.07 Å, 1 U at 2.28 Å
O ×4 at 0.2749 0.5174 0.5590; neighbours 1 U at 1.75 Å
O ×4 at 0.5895 0.3694 0.9179; neighbours 1 U at 1.78 Å
O ×4 at 0.7802 0.5133 0.0572; neighbours 1 U at 1.79 Å, 1 Li at 1.92 Å
O ×4 at 0.5334 0.6153 0.2991; neighbours 2 U at 1.86–2.39 Å
O ×4 at 0.4242 0.0400 0.9283; neighbours 1 P at 1.55 Å, 2 U at 2.32–2.48 Å
O ×4 at 0.1391 0.9646 0.2056; neighbours 1 P at 1.52 Å, 1 U at 2.24 Å
O ×4 at 0.6814 0.2152 0.7951; neighbours 1 P at 1.53 Å, 1 U at 2.23 Å
O ×4 at 0.0740 0.6178 0.4138; neighbours 1 U at 1.77 Å
O ×4 at 0.0463 0.7543 0.0575; neighbours 1 U at 1.75 Å
O ×4 at 0.1998 0.4714 0.3156; neighbours 1 P at 1.51 Å, 1 U at 2.24 Å
O ×4 at 0.0758 0.0406 0.5726; neighbours 1 P at 1.55 Å, 2 U at 2.32–2.48 Å
O ×4 at 0.7574 0.6977 0.5719; neighbours 1 P at 1.55 Å, 2 U at 2.32–2.49 Å
O ×4 at 0.6904 0.9582 0.3205; neighbours 1 P at 1.51 Å, 1 U at 2.25 Å
O ×4 at 0.7657 0.7219 0.9272; neighbours 1 P at 1.55 Å, 2 U at 2.32–2.48 Å
Volume 408.3 Å³ per formula unit, formation energy -2.986 eV/atom